Polymorphs of Dy5Au2Sb (calculated, ±7 meV/atom)

a) C2/c, 214.9 Å³ per formula unit, relative energy 261 meV/atom; a = 16.488 Å, b = 7.639 Å, c = 6.830 Å, β = 92.3 °
   Dy (0.415, 0.948, 0.900): 2 Au at 2.99–3.05 Å, 2 Sb at 3.10–3.25 Å, 10 Dy at 3.17–4.42 Å
   Dy (0.609, 0.591, 0.905): 3 Au at 3.02–3.75 Å, 2 Sb at 3.12–3.17 Å, 11 Dy at 3.44–4.76 Å
   Dy (0.750, 0.750, 0.500): 4 Au at 2.86–2.89 Å, 10 Dy at 3.21–4.76 Å
   Sb (0.500, 0.718, 0.250): 8 Dy at 3.10–3.25 Å
   Au (0.274, 0.107, 0.116): 1 Au at 2.80 Å, 7 Dy at 2.86–3.75 Å

b) I4/mcm, 203.9 Å³ per formula unit, relative energy 0 meV/atom; a = 7.888 Å, c = 13.108 Å
   Dy (0.000, 0.000, 0.000): 4 Au at 3.07 Å, 2 Sb at 3.28 Å, 8 Dy at 3.53 Å
   Dy (0.157, 0.657, 0.355): 3 Au at 2.99 Å, 2 Sb at 3.28 Å, 11 Dy at 3.45–4.21 Å
   Sb (0.500, 0.500, 0.250): 10 Dy at 3.28 Å
   Au (0.636, 0.136, 0.500): 8 Dy at 2.99–3.07 Å, 1 Au at 3.03 Å